Polymorphs of CaSO6 (calculated, ±7 meV/atom)

1) C2/c, 130.2 Å³ per formula unit, relative energy 9 meV/atom; a = 5.903 Å, b = 17.676 Å, c = 5.490 Å, β = 114.6 °
   Ca: 6 O at 2.30–2.42 Å
   S: 4 O at 1.46–1.49 Å
   O: 0 to 1 S at 1.46–1.49 Å, 0 to 2 Ca at 2.30–2.42 Å, 0 to 1 O at 1.20 Å

2) P1, 142.4 Å³ per formula unit, relative energy 535 meV/atom; a = 6.206 Å, b = 6.791 Å, c = 7.930 Å, α = 106.8 °, β = 112.0 °, γ = 98.0 °
   Ca: 7 O at 2.29–2.78 Å
   S: 3 O at 1.47–1.72 Å
   O: 0 to 1 O at 1.20–1.50 Å, 0 to 2 Ca at 2.29–2.78 Å, 0 to 1 S at 1.47–1.72 Å

3) P2_1/c, 142.2 Å³ per formula unit, relative energy 19 meV/atom; a = 5.626 Å, b = 18.360 Å, c = 6.488 Å, β = 121.9 °
   Ca: 6 O at 2.30–2.44 Å
   S: 4 O at 1.46–1.49 Å
   O: 0 to 1 S at 1.46–1.49 Å, 0 to 2 Ca at 2.30–2.44 Å, 0 to 1 O at 1.20 Å

4) Cc, 129.2 Å³ per formula unit, relative energy 5 meV/atom; a = 5.931 Å, b = 17.201 Å, c = 5.523 Å, β = 113.5 °
   Ca: 7 O at 2.29–2.84 Å
   S: 4 O at 1.46–1.49 Å
   O: 0 to 1 S at 1.46–1.49 Å, 0 to 2 Ca at 2.29–2.84 Å, 0 to 1 O at 1.19 Å

5) P-1, 130.4 Å³ per formula unit, relative energy 0 meV/atom; a = 5.959 Å, b = 5.978 Å, c = 8.037 Å, α = 69.7 °, β = 77.7 °, γ = 79.9 °
   Ca: 8 O at 2.34–3.02 Å
   S: 4 O at 1.45–1.49 Å
   O: 0 to 1 S at 1.45–1.49 Å, 0 to 2 Ca at 2.34–3.02 Å, 0 to 1 O at 1.20 Å

* * *

Polymorphs of CaSb2O4 (±5 kJ/mol)

1) P2_1/c, 113.1 Å³ per formula unit, energy above the lowest 72.5 kJ/mol
   Ca: 7 O at 2.32–2.70 Å
   Sb: 3 to 4 O at 1.94–2.31 Å
   O: 1 to 3 Sb at 1.94–2.31 Å, 1 to 2 Ca at 2.32–2.70 Å
2) P1, 119.5 Å³ per formula unit, energy above the lowest 40.6 kJ/mol
   Ca: 5 to 8 O at 2.22–3.11 Å
   Sb: 3 to 4 O at 1.89–2.42 Å
   O: 1 to 2 Sb at 1.89–2.42 Å, 0 to 3 Ca at 2.22–3.11 Å
3) Cc, 120.0 Å³ per formula unit, energy above the lowest 38.2 kJ/mol
   Ca: 6 O at 2.35–2.62 Å
   Sb: 3 O at 1.92–2.02 Å
   O: 1 to 2 Sb at 1.92–2.02 Å, 1 to 2 Ca at 2.35–2.62 Å
4) P1, 117.4 Å³ per formula unit, energy above the lowest 51.8 kJ/mol
   Ca: 4 to 7 O at 2.18–3.06 Å
   Sb: 3 to 4 O at 1.91–2.39 Å
   O: 1 to 2 Sb at 1.91–2.39 Å, 0 to 2 Ca at 2.18–3.06 Å
5) P1, 124.2 Å³ per formula unit, energy above the lowest 0.0 kJ/mol
   Ca: 6 O at 2.23–2.88 Å
   Sb: 3 O at 1.89–2.09 Å
   O: 1 to 2 Sb at 1.89–2.09 Å, 0 to 2 Ca at 2.23–2.88 Å
6) P2_1/c, 124.1 Å³ per formula unit, energy above the lowest 59.2 kJ/mol
   Ca: 6 O at 2.23–2.53 Å
   Sb: 3 O at 1.87–2.08 Å
   O: 1 to 2 Sb at 1.87–2.08 Å, 1 to 2 Ca at 2.23–2.53 Å
7) Pbcm, 106.2 Å³ per formula unit, energy above the lowest 89.4 kJ/mol
   Ca: 7 O at 2.26–3.05 Å
   Sb: 4 O at 1.99–2.26 Å
   O: 2 Sb at 1.99–2.26 Å, 1 to 2 Ca at 2.26–3.05 Å
8) P1, 118.8 Å³ per formula unit, energy above the lowest 45.6 kJ/mol
   Ca: 5 to 6 O at 2.19–2.88 Å
   Sb: 3 to 4 O at 1.91–2.38 Å
   O: 1 to 2 Sb at 1.91–2.38 Å, 0 to 2 Ca at 2.19–2.88 Å

* * *

Polymorphs of CaSb2O5

A) Pmmn, 129.7 Å³ per formula unit, relative energy 0.0 kJ/mol; a = 3.819 Å, b = 13.557 Å, c = 5.010 Å; origin choice 2
   Ca (0.250, 0.750, 0.898): 8 O at 2.50–2.78 Å
   Sb (0.750, 0.613, 0.425): 4 O at 1.87–2.02 Å
   O (0.250, 0.250, 0.424): 2 Sb at 2.00 Å, 2 Ca at 2.50 Å
   O (0.250, 0.592, 0.543): 2 Sb at 2.02 Å, 1 Ca at 2.78 Å
   O (0.750, 0.853, 0.062): 1 Sb at 1.87 Å, 2 Ca at 2.50 Å
B) Cmcm, 141.9 Å³ per formula unit, relative energy 59.5 kJ/mol; a = 3.992 Å, b = 10.975 Å, c = 12.958 Å
   Ca (0.500, 0.411, 0.250): 6 O at 2.18–2.65 Å
   Sb (0.000, 0.213, 0.105): 4 O at 1.83–2.09 Å
   O (0.500, 0.210, 0.750): 2 Sb at 2.07 Å, 2 Ca at 2.39 Å
   O (0.000, 0.235, 0.587): 2 Sb at 2.09 Å, 1 Ca at 2.65 Å
   O (0.000, 0.048, 0.129): 1 Sb at 1.83 Å, 1 Ca at 2.18 Å

* * *

Polymorphs of CaSb4O8 (±7 meV/atom)

1) P1, 264.7 Å³ per formula unit, energy above the lowest 0 meV/atom
   Ca: 6 O at 2.29–2.45 Å
   Sb: 3 to 6 O at 1.91–2.27 Å
   O: 2 Sb at 1.91–2.27 Å, 0 to 1 Ca at 2.29–2.45 Å

2) Cm, 194.6 Å³ per formula unit, energy above the lowest 48 meV/atom
   Ca: 7 O at 2.32–2.60 Å
   Sb: 3 to 6 O at 1.91–2.28 Å
   O: 1 to 3 Sb at 1.91–2.28 Å, 0 to 2 Ca at 2.32–2.60 Å

* * *

Polymorphs of CaSbO3 (±3 kJ/mol)

a) P2_1, 65.6 Å³ per formula unit, energy above the lowest 0.0 kJ/mol; a = 5.947 Å, b = 5.792 Å, c = 7.625 Å, β = 93.3 °
   Ca: 7 to 8 O at 2.24–3.09 Å
   Sb: 4 to 6 O at 1.93–2.23 Å
   O: 1 to 2 Sb at 1.93–2.23 Å, 2 to 3 Ca at 2.24–3.09 Å

b) Pm, 65.5 Å³ per formula unit, energy above the lowest 14.2 kJ/mol; a = 5.781 Å, b = 7.583 Å, c = 5.976 Å, β = 91.6 °
   Ca: 6 to 8 O at 2.25–3.12 Å
   Sb: 4 to 6 O at 1.91–2.13 Å
   O: 1 to 2 Sb at 1.91–2.13 Å, 2 to 3 Ca at 2.25–3.12 Å

* * *

Polymorphs of CaSc4Si4O14 (±7 meV/atom)

1) R3m, 268.6 Å³ per formula unit, relative energy 0 meV/atom; a = 6.405 Å, c = 22.676 Å
   Ca: 6 O at 2.24–2.57 Å, 1 Si at 2.64 Å
   Sc: 6 to 7 O at 1.95–2.51 Å
   Si: 3 to 5 O at 1.68–1.82 Å, 0 to 1 Ca at 2.64 Å
   O: 0 to 2 Si at 1.68–1.82 Å, 1 to 4 Sc at 1.95–2.51 Å, 0 to 1 Ca at 2.24–2.57 Å

2) R3m, 248.0 Å³ per formula unit, relative energy 19 meV/atom; a = 6.297 Å, c = 21.659 Å
   Ca: 6 O at 2.32–2.35 Å
   Sc: 7 to 8 O at 2.01–2.89 Å
   Si: 5 to 6 O at 1.65–1.93 Å
   O: 0 to 2 Si at 1.65–1.93 Å, 1 to 4 Sc at 2.01–2.89 Å, 0 to 1 Ca at 2.32–2.35 Å